# Crystal structures (computed, from a machine-learned potential, ±1.2 kcal/mol per atom)

### Mg4Si3
Space group P-1 (No. 2), 14 atoms in the conventional cell
Cell: a = 5.757 Å, b = 6.285 Å, c = 8.123 Å, α = 70.00 °, β = 80.10 °, γ = 77.65 °
Mg ×2 at 0.8594 0.4902 0.1652; neighbours 5 Si at 2.60–3.11 Å, 6 Mg at 2.86–3.50 Å
Mg ×1 at 0.5000 0.0000 0.0000; neighbours 4 Si at 2.78–2.90 Å, 8 Mg at 2.88–3.52 Å
Mg ×2 at 0.6133 0.8216 0.6706; neighbours 6 Si at 2.66–3.07 Å, 6 Mg at 3.16–3.50 Å
Mg ×2 at 0.2567 0.6592 0.4088; neighbours 5 Si at 2.77–2.92 Å, 5 Mg at 3.21–3.52 Å
Mg ×1 at 0.0000 0.0000 0.0000; neighbours 6 Si at 2.81–3.02 Å, 4 Mg at 2.88–3.24 Å
Si ×2 at 0.9273 0.0610 0.3592; neighbours 2 Si at 2.39 Å, 7 Mg at 2.60–3.07 Å
Si ×2 at 0.3319 0.5892 0.0838; neighbours 1 Si at 2.46 Å, 7 Mg at 2.66–3.11 Å
Si ×2 at 0.7087 0.7922 0.3313; neighbours 1 Si at 2.40 Å, 7 Mg at 2.61–2.96 Å
Volume 134.1 Å³ per formula unit, formation energy -4 kcal/mol

### Mg5Si6
Space group Cm (No. 8), 44 atoms in the conventional cell
Cell: a = 31.454 Å, b = 3.905 Å, c = 6.837 Å, β = 102.12 °
Mg ×2 at 0.0267 0.0000 0.0213; neighbours 4 Si at 2.70–2.82 Å, 8 Mg at 3.08–3.20 Å
Mg ×2 at 0.7986 0.5000 0.4299; neighbours 5 Si at 2.67–2.93 Å, 7 Mg at 3.13–3.52 Å
Mg ×2 at 0.6846 0.5000 0.2772; neighbours 5 Si at 2.70–2.95 Å, 3 Mg at 3.25–3.52 Å
Mg ×2 at 0.8685 0.0000 0.6938; neighbours 8 Si at 2.84–3.06 Å, 5 Mg at 3.20–3.46 Å
Mg ×2 at 0.9548 0.5000 0.7695; neighbours 8 Si at 2.77–3.12 Å, 5 Mg at 3.20–3.52 Å
Mg ×2 at 0.6007 0.0000 0.2398; neighbours 5 Si at 2.70–2.85 Å, 6 Mg at 3.16–3.47 Å
Mg ×2 at 0.7498 0.0000 0.6829; neighbours 6 Si at 2.61–3.12 Å, 3 Mg at 3.21–3.51 Å
Mg ×2 at 0.8288 0.0000 0.1291; neighbours 9 Si at 2.80–3.00 Å, 4 Mg at 3.13–3.51 Å
Mg ×2 at 0.9942 0.5000 0.3063; neighbours 8 Si at 2.79–2.96 Å, 4 Mg at 3.08–3.47 Å
Mg ×2 at 0.5657 0.0000 0.7512; neighbours 8 Si at 2.74–2.95 Å, 5 Mg at 3.11–3.52 Å
Si ×2 at 0.5575 0.5000 0.4313; neighbours 2 Si at 2.38–2.48 Å, 7 Mg at 2.77–2.90 Å
Si ×2 at 0.0014 0.0000 0.6181; neighbours 2 Si at 2.38 Å, 7 Mg at 2.70–2.86 Å
Si ×2 at 0.8159 0.5000 0.8292; neighbours 2 Si at 2.43–2.44 Å, 7 Mg at 2.67–2.87 Å
Si ×2 at 0.7558 0.5000 0.0053; neighbours 3 Si at 2.44–2.51 Å, 5 Mg at 2.92–3.00 Å
Si ×2 at 0.6120 0.5000 0.9838; neighbours 1 Si at 2.37 Å, 6 Mg at 2.70–2.75 Å
Si ×2 at 0.9388 0.0000 0.0525; neighbours 3 Si at 2.47 Å, 6 Mg at 2.82–2.94 Å
Si ×2 at 0.8840 0.5000 0.3913; neighbours 3 Si at 2.44–2.53 Å, 6 Mg at 2.75–3.04 Å
Si ×2 at 0.6651 0.0000 0.5700; neighbours 2 Si at 2.40 Å, 4 Mg at 2.61–2.95 Å
Si ×2 at 0.6296 0.5000 0.6634; neighbours 4 Si at 2.37–2.48 Å, 2 Mg at 2.95 Å
Si ×2 at 0.9312 0.0000 0.4060; neighbours 4 Si at 2.38–2.48 Å, 5 Mg at 2.96–3.12 Å
Si ×2 at 0.8896 0.5000 0.0275; neighbours 4 Si at 2.43–2.53 Å, 5 Mg at 2.92–2.97 Å
Si ×2 at 0.7465 0.0000 0.2241; neighbours 2 Si at 2.51 Å, 6 Mg at 2.74–3.12 Å
Volume 205.2 Å³ per formula unit, formation energy 22 kcal/mol

### Mg4Si3
Space group P1 (No. 1), 28 atoms in the conventional cell
Cell: a = 6.566 Å, b = 7.198 Å, c = 12.218 Å, α = 96.53 °, β = 91.58 °, γ = 106.46 °
Mg ×1 at 0.5899 0.9553 0.9070; neighbours 5 Si at 2.69–3.03 Å, 6 Mg at 3.14–3.52 Å
Mg ×1 at 0.6303 0.4710 0.8945; neighbours 5 Si at 2.67–2.93 Å, 5 Mg at 3.21–3.51 Å
Mg ×1 at 0.0991 0.8468 0.4596; neighbours 3 Si at 2.69–2.78 Å, 6 Mg at 3.04–3.23 Å
Mg ×1 at 0.1757 0.5697 0.2682; neighbours 4 Si at 2.80–2.93 Å, 7 Mg at 2.98–3.34 Å
Mg ×1 at 0.0665 0.8325 0.9004; neighbours 4 Si at 2.73–2.97 Å, 6 Mg at 3.25–3.49 Å
Mg ×1 at 0.0257 0.2878 0.8795; neighbours 6 Si at 2.67–2.91 Å, 6 Mg at 3.22–3.40 Å
Mg ×1 at 0.5710 0.8617 0.3985; neighbours 4 Si at 2.78–2.99 Å, 6 Mg at 3.01–3.40 Å
Mg ×1 at 0.3706 0.2419 0.3688; neighbours 6 Si at 2.75–3.06 Å, 6 Mg at 3.14–3.40 Å
Mg ×1 at 0.3749 0.8618 0.6664; neighbours 3 Si at 2.65–2.79 Å, 6 Mg at 3.04–3.41 Å
Mg ×1 at 0.3311 0.2988 0.6709; neighbours 6 Si at 2.69–3.12 Å, 5 Mg at 3.23–3.36 Å
Mg ×1 at 0.9207 0.8505 0.2119; neighbours 3 Si at 2.68–2.74 Å, 6 Mg at 3.01–3.38 Å
Mg ×1 at 0.8228 0.2200 0.3038; neighbours 5 Si at 2.66–3.10 Å, 6 Mg at 2.98–3.39 Å
Mg ×1 at 0.9661 0.5222 0.6739; neighbours 6 Si at 2.77–3.07 Å, 6 Mg at 3.09–3.51 Å
Mg ×1 at 0.8818 0.9300 0.6709; neighbours 3 Si at 2.70–2.99 Å, 8 Mg at 3.07–3.52 Å
Mg ×1 at 0.5612 0.4584 0.1529; neighbours 6 Si at 2.65–2.91 Å, 6 Mg at 3.12–3.43 Å
Mg ×1 at 0.4392 0.9633 0.1549; neighbours 4 Si at 2.74–2.92 Å, 7 Mg at 3.07–3.43 Å
Si ×1 at 0.6679 0.2166 0.5408; neighbours 3 Si at 2.43–2.63 Å, 5 Mg at 2.81–3.10 Å
Si ×1 at 0.2663 0.5452 0.5005; neighbours 2 Si at 2.48–2.55 Å, 7 Mg at 2.78–2.99 Å
Si ×1 at 0.3261 0.1885 0.9914; neighbours 1 Si at 2.41 Å, 6 Mg at 2.67–2.92 Å
Si ×1 at 0.9512 0.5611 0.0560; neighbours 2 Si at 2.40–2.49 Å, 6 Mg at 2.71–2.93 Å
Si ×1 at 0.3275 0.6095 0.8146; neighbours 1 Si at 2.44 Å, 7 Mg at 2.67–2.81 Å
Si ×1 at 0.6721 0.1920 0.7384; neighbours 1 Si at 2.44 Å, 7 Mg at 2.65–2.81 Å
Si ×1 at 0.7696 0.5723 0.3490; neighbours 1 Si at 2.41 Å, 7 Mg at 2.65–3.03 Å
Si ×1 at 0.1616 0.1979 0.1653; neighbours 2 Si at 2.41–2.48 Å, 6 Mg at 2.68–2.86 Å
Si ×1 at 0.6495 0.5751 0.5335; neighbours 3 Si at 2.41–2.63 Å, 5 Mg at 2.79–3.12 Å
Si ×1 at 0.0229 0.1993 0.5007; neighbours 2 Si at 2.43–2.55 Å, 6 Mg at 2.72–3.07 Å
Si ×1 at 0.3182 0.6200 0.0150; neighbours 2 Si at 2.40–2.44 Å, 6 Mg at 2.74–3.03 Å
Si ×1 at 0.8214 0.2079 0.0767; neighbours 2 Si at 2.48 Å, 5 Mg at 2.71–2.91 Å
Volume 137.3 Å³ per formula unit, formation energy 11 kcal/mol


# Crystal structure (±0.05 eV/atom)

Mg3Si4
Space group Cm (No. 8), 28 atoms in the conventional cell
Cell: a = 16.501 Å, b = 3.773 Å, c = 8.241 Å, β = 91.88 °
Mg ×2; neighbours 8 Si at 2.78–3.05 Å, 3 Mg at 3.23–3.46 Å
Mg ×2; neighbours 5 Si at 2.73–3.08 Å, 4 Mg at 2.91–3.26 Å
Mg ×2; neighbours 6 Si at 2.75–3.02 Å, 3 Mg at 3.26 Å
Mg ×2; neighbours 6 Si at 2.66–2.96 Å, 5 Mg at 2.91–3.26 Å
Mg ×2; neighbours 9 Si at 2.71–2.96 Å, 3 Mg at 3.24–3.46 Å
Mg ×2; neighbours 5 Si at 2.77–2.87 Å, 4 Mg at 3.20–3.23 Å
Si ×2; neighbours 2 Si at 2.36–2.59 Å, 7 Mg at 2.66–3.02 Å
Si ×2; neighbours 3 Si at 2.43–2.45 Å, 6 Mg at 2.79–2.96 Å
Si ×2; neighbours 4 Si at 2.39–2.59 Å, 2 Mg at 2.87 Å
Si ×2; neighbours 2 Si at 2.39 Å, 5 Mg at 2.73–2.87 Å
Si ×2; neighbours 2 Si at 2.36–2.44 Å, 6 Mg at 2.74–2.87 Å
Si ×2; neighbours 2 Si at 2.44 Å, 6 Mg at 2.77–3.08 Å
Si ×2; neighbours 3 Si at 2.44 Å, 5 Mg at 2.87–3.05 Å
Si ×2; neighbours 4 Si at 2.43–2.49 Å, 2 Mg at 2.96 Å
Volume 128.2 Å³ per formula unit, formation energy 0.101 eV/atom


# Mg3Q2Si4O14, Q = Mn, Fe, Co and Ni, space group C2/c (No. 15) (±0.7 kcal/mol per atom)

compound,a (Å),b (Å),c (Å),β (°),volume per formula unit (Å³),Q–O distance (Å),energy of formation (kcal/mol)
Mg3Mn2Si4O14,16.786,7.520,9.795,124.3,255.4,1.85,-1533
Mg3Fe2Si4O14,16.567,7.566,9.714,123.8,253.0,1.87,-1479
Mg3Co2Si4O14,16.712,7.461,9.696,124.4,249.4,1.79,-1420
Mg3Ni2Si4O14,16.618,7.429,9.654,124.2,246.5,1.81,-1397


# Na2G2Si2SO12, G = Ti, Zr and Hf, space group Cc (No. 9)

Na2Ti2Si2SO12: a 15.067 Å; b 8.701 Å; c 8.826 Å; β 125.2 °; volume per formula unit 236.2 Å³; formation energy from the elements -1185 kcal/mol. Na2Zr2Si2SO12: a 15.566 Å; b 9.013 Å; c 9.171 Å; β 125.3 °; volume per formula unit 262.4 Å³; formation energy from the elements -1259 kcal/mol. Na2Hf2Si2SO12: a 15.508 Å; b 8.986 Å; c 9.162 Å; β 125.4 °; volume per formula unit 260.3 Å³; formation energy from the elements -1272 kcal/mol.